Relaxed crystal structures (computed, ±0.03 eV per atom)

### NaTiCPO7
Space group P1 (No. 1), 22 atoms in the conventional cell
Cell: a = 5.227 Å, b = 6.296 Å, c = 8.701 Å, α = 88.10 °, β = 88.29 °, γ = 87.53 °
Na ×1 at 0.8309 0.5350 0.1688; neighbours 6 O at 2.34–2.77 Å
Na ×1 at 0.1104 0.0418 0.8651; neighbours 5 O at 2.35–2.64 Å
Ti ×1 at 0.2495 0.2399 0.3387; neighbours 6 O at 1.88–2.00 Å, 1 C at 2.42 Å
Ti ×1 at 0.7657 0.7281 0.6617; neighbours 6 O at 1.89–2.01 Å, 1 C at 2.42 Å
P ×1 at 0.2775 0.7340 0.4344; neighbours 4 O at 1.51–1.54 Å
P ×1 at 0.7389 0.2465 0.5642; neighbours 4 O at 1.52–1.54 Å
C ×1 at 0.3918 0.2461 0.0713; neighbours 3 O at 1.22–1.34 Å, 1 Ti at 2.42 Å
C ×1 at 0.5984 0.7664 0.9221; neighbours 3 O at 1.22–1.34 Å, 1 Ti at 2.42 Å
O ×1 at 0.5200 0.7629 0.0554; neighbours 1 C at 1.22 Å, 1 Na at 2.34 Å
O ×1 at 0.1473 0.2499 0.1209; neighbours 1 C at 1.34 Å, 1 Ti at 1.98 Å, 2 Na at 2.43–2.64 Å
O ×1 at 0.5431 0.2483 0.1894; neighbours 1 C at 1.32 Å, 1 Ti at 1.98 Å, 1 Na at 2.40 Å
O ×1 at 0.2039 0.9454 0.3531; neighbours 1 P at 1.53 Å, 1 Ti at 1.88 Å
O ×1 at 0.2529 0.5581 0.3218; neighbours 1 P at 1.51 Å, 1 Ti at 2.00 Å, 1 Na at 2.62 Å
O ×1 at 0.9106 0.2972 0.4230; neighbours 1 P at 1.53 Å, 1 Ti at 1.92 Å, 1 Na at 2.66 Å
O ×1 at 0.5549 0.7419 0.4879; neighbours 1 P at 1.54 Å, 1 Ti at 1.89 Å
O ×1 at 0.4640 0.2310 0.5083; neighbours 1 P at 1.54 Å, 1 Ti at 1.88 Å
O ×1 at 0.1001 0.6973 0.5744; neighbours 1 P at 1.53 Å, 1 Ti at 1.89 Å
O ×1 at 0.8280 0.0415 0.6464; neighbours 1 P at 1.52 Å, 1 Ti at 2.01 Å, 1 Na at 2.44 Å
O ×1 at 0.7464 0.4274 0.6764; neighbours 1 P at 1.53 Å, 1 Ti at 1.90 Å
O ×1 at 0.4605 0.7952 0.7994; neighbours 1 C at 1.31 Å, 1 Ti at 2.00 Å, 1 Na at 2.42 Å
O ×1 at 0.8459 0.7344 0.8808; neighbours 1 C at 1.34 Å, 1 Ti at 1.97 Å, 2 Na at 2.42–2.77 Å
O ×1 at 0.4594 0.2360 0.9366; neighbours 1 C at 1.22 Å, 1 Na at 2.35 Å
Volume 142.9 Å³ per formula unit, formation energy -26.64 eV per formula unit

### Na3TlCPO7
Space group P2_1 (No. 4), 26 atoms in the conventional cell
Cell: a = 5.247 Å, b = 6.877 Å, c = 9.337 Å, β = 91.85 °
Na ×2 at 0.5012 0.0148 0.0013; neighbours 6 O at 2.31–2.38 Å
Na ×2 at 0.9626 0.2693 0.1681; neighbours 5 O at 2.33–2.51 Å
Na ×2 at 0.9980 0.0141 0.4993; neighbours 6 O at 2.40–2.79 Å
Tl ×2 at 0.4961 0.7623 0.3008; neighbours 7 O at 2.34–2.88 Å
P ×2 at 0.5030 0.2631 0.3344; neighbours 4 O at 1.52–1.55 Å
C ×2 at 0.0051 0.7622 0.1294; neighbours 3 O at 1.28–1.30 Å
O ×2 at 0.8021 0.7633 0.0499; neighbours 1 C at 1.28 Å, 3 Na at 2.37–2.42 Å, 1 Tl at 2.88 Å
O ×2 at 0.2244 0.7652 0.0694; neighbours 1 C at 1.30 Å, 3 Na at 2.35–2.40 Å, 1 Tl at 2.55 Å
O ×2 at 0.5682 0.4385 0.2377; neighbours 1 P at 1.55 Å, 2 Na at 2.31–2.48 Å, 1 Tl at 2.34 Å
O ×2 at 0.5751 0.0860 0.2410; neighbours 1 P at 1.55 Å, 2 Na at 2.31–2.51 Å, 1 Tl at 2.34 Å
O ×2 at 0.9992 0.7580 0.2679; neighbours 1 C at 1.29 Å, 2 Tl at 2.62–2.67 Å, 2 Na at 2.75–2.79 Å
O ×2 at 0.2242 0.2616 0.3744; neighbours 1 P at 1.52 Å, 3 Na at 2.33–2.42 Å
O ×2 at 0.6827 0.2669 0.4684; neighbours 1 P at 1.54 Å, 1 Tl at 2.38 Å, 2 Na at 2.40 Å
Volume 168.4 Å³ per formula unit, formation energy -25.53 eV per formula unit